Solid-state reactions, energies at 0 K (computed, from a machine-learned potential)

3 P2O5 + 2 BaO -> Ba2P6O17
Formation energies (eV): P2O5 -15.77; BaO -5.73; Ba2P6O17 -67.62.
ΔE = 1×(-67.62) − 3×(-15.77) − 2×(-5.73) = -8.85 ± 0.4 eV

Ag2O + 3 I2O5 -> 2 AgI3O8
Formation energies (eV): Ag2O -0.361; I2O5 -1.745; AgI3O8 -3.653.
ΔE = 2×(-3.653) − 1×(-0.361) − 3×(-1.745) ≈ -1.71 ± 0.4 eV

---

Ternary oxides from ZnO and oxides of group 14 (±8 kJ/mol)

element,reaction,reaction energy per formula unit formed (kJ/mol)
C,CO2 + ZnO → ZnCO3,-50
Si,SiO2 + ZnO → ZnSiO3,-2
Ge,GeO2 + ZnO → ZnGeO3,-8
Sn,SnO2 + ZnO → ZnSnO3,13
Pb,PbO2 + ZnO → ZnPbO3,4